## Lowest-energy products of mixtures of solids, 0 K (computed)

Np2Se5 + 3 Mg → 3 MgSe + 2 NpSe
Formation energies (kcal/mol): Np2Se5 −227.06; Mg 0.00; MgSe −70.21; NpSe −75.48.
ΔE = 3×(−70.21) + 2×(−75.48) − 1×(−227.06) − 3×(0.00) ≈ −135 ± 9 kcal/mol

Er2S3 + Pt: no products of lower energy found

SiO2 + Mo: no products of lower energy found

Cr2O3 + HgO → HgCr2O4
Formation energies (kcal/mol): Cr2O3 −271; HgO −21; HgCr2O4 −294.
ΔE = 1×(−294) − 1×(−271) − 1×(−21) = −2 ± 3 kcal/mol

AlF3 + SbF5: no products of lower energy found

Ho2S3 + ZrS2 → Ho2ZrS5
Formation energies (kcal/mol): Ho2S3 −276; ZrS2 −121; Ho2ZrS5 −403.
ΔE = 1×(−403) − 1×(−276) − 1×(−121) = −6 ± 4 kcal/mol

6 HfSe2 + 8 Y → 3 Hf2Se + Y2Se3 + 6 YSe
Formation energies (kcal/mol): HfSe2 −106.2; Y 0.0; Hf2Se −69.6; Y2Se3 −253.3; YSe −93.9.
ΔE = 3×(−69.6) + 1×(−253.3) + 6×(−93.9) − 6×(−106.2) − 8×(0.0) ≈ −388 ± 20 kcal/mol

3 TiO2 + 4 Er → 3 Ti + 2 Er2O3
Formation energies (kcal/mol): TiO2 −226.8; Er 0.0; Ti 0.0; Er2O3 −454.0.
ΔE = 3×(0.0) + 2×(−454.0) − 3×(−226.8) − 4×(0.0) ≈ −228 ± 6 kcal/mol